Crystal structures (calculated, from a machine-learned potential, ±3 kJ/mol per atom)

PbTeO3
Space group C2/c (No. 15), 120 atoms in the conventional cell
Cell: a = 26.387 Å, b = 4.601 Å, c = 17.833 Å, β = 107.02 °
Te ×8 at 0.5478 0.2725 0.8674; neighbours 3 O at 1.86–1.88 Å
Te ×8 at 0.5694 0.2451 0.2070; neighbours 3 O at 1.86–1.88 Å
Te ×8 at 0.7068 0.1908 0.0931; neighbours 3 O at 1.87–1.89 Å
Pb ×8 at 0.6841 0.7073 0.2372; neighbours 8 O at 2.37–3.09 Å
Pb ×8 at 0.5664 0.7236 0.0444; neighbours 5 O at 2.29–3.02 Å
Pb ×8 at 0.6618 0.2482 0.4143; neighbours 5 O at 2.24–3.00 Å
O ×8 at 0.5207 0.3271 0.9531; neighbours 1 Te at 1.88 Å, 2 Pb at 2.32–2.51 Å
O ×8 at 0.6181 0.3453 0.9258; neighbours 1 Te at 1.87 Å, 2 Pb at 2.24–3.00 Å
O ×8 at 0.5565 0.8701 0.8705; neighbours 1 Te at 1.86 Å, 1 Pb at 2.71 Å
O ×8 at 0.6363 0.2693 0.2823; neighbours 1 Te at 1.88 Å, 3 Pb at 2.25–3.09 Å
O ×8 at 0.5960 0.3266 0.1226; neighbours 1 Te at 1.88 Å, 1 Pb at 2.29 Å
O ×8 at 0.5654 0.8446 0.1905; neighbours 1 Te at 1.86 Å, 2 Pb at 2.67–3.06 Å
O ×8 at 0.7212 0.2789 0.2009; neighbours 1 Te at 1.89 Å, 3 Pb at 2.37–2.94 Å
O ×8 at 0.6851 0.8083 0.1003; neighbours 1 Te at 1.87 Å, 2 Pb at 2.49–3.02 Å
O ×8 at 0.7782 0.1287 0.1017; neighbours 1 Te at 1.87 Å, 2 Pb at 2.43–2.77 Å
Volume 86.3 Å³ per formula unit, formation energy -573 kJ/mol

---

Li2MnCrO4
Space group I-4m2 (No. 119), 16 atoms in the conventional cell
Cell: a = 4.036 Å, c = 8.365 Å
Li ×2 at 0.0000 0.0000 0.5000; neighbours 6 O at 2.02–2.22 Å
Li ×2 at 0.5000 0.0000 0.7500; neighbours 6 O at 2.02–2.24 Å
Mn ×2 at 0.5000 0.0000 0.2500; neighbours 6 O at 1.94–2.02 Å
Cr ×2 at 0.5000 0.5000 0.5000; neighbours 6 O at 1.97–2.02 Å
O ×4 at 0.5000 0.5000 0.2650; neighbours 1 Cr at 1.97 Å, 3 Li at 2.02–2.22 Å, 2 Mn at 2.02 Å
O ×4 at 0.5000 0.0000 0.4822; neighbours 1 Mn at 1.94 Å, 2 Cr at 2.02 Å, 3 Li at 2.02–2.24 Å
Volume 68.1 Å³ per formula unit, formation energy -1751 kJ/mol
Same arrangement of atoms: Li2MnFeO4, Li2CoCrO4, Li2NiCrO4, Li2CuNiO4

---

Crystal structure (±0.03 eV/atom)

Li2FeTi3O8
Space group P31c (No. 159), 28 atoms in the conventional cell
Cell: a = 5.876 Å, c = 9.711 Å
Li ×2; neighbours 4 O at 1.96–2.05 Å
Li ×2; neighbours 4 O at 1.78–1.92 Å
Ti ×6; neighbours 6 O at 1.83–2.13 Å
Fe ×2; neighbours 6 O at 2.10–2.20 Å
O ×2; neighbours 3 Ti at 1.99 Å, 1 Li at 2.05 Å
O ×2; neighbours 1 Li at 1.78 Å, 3 Ti at 1.97 Å
O ×6; neighbours 2 Ti at 1.84–2.13 Å, 1 Li at 1.92 Å, 1 Fe at 2.10 Å
O ×6; neighbours 2 Ti at 1.83–2.11 Å, 1 Li at 1.96 Å, 1 Fe at 2.20 Å
Volume 145.2 Å³ per formula unit, formation energy -2.830 eV/atom
Same arrangement of atoms: Li2NiTi3O8, Li2NiCr3O8, Li2MnTi3O8, Li2MnV3O8